Polymorphs of Li2Co3MnO8 (computed, machine-learned potential, ±9 kJ/mol)

A) C2/m, 129.0 Å³ per formula unit, relative energy 90.4 kJ/mol; a = 9.641 Å, b = 5.596 Å, c = 5.663 Å, β = 122.4 °
   Li (0.250, 0.250, 0.000): 6 O at 2.08–2.19 Å
   Mn (0.500, 0.500, 0.500): 6 O at 1.88 Å
   Co (0.500, 0.000, 0.500): 6 O at 1.87 Å
   Co (0.750, 0.750, 0.500): 6 O at 1.90 Å
   O (0.516, 0.753, 0.294): 2 Co at 1.87–1.90 Å, 1 Mn at 1.89 Å, 1 Li at 2.19 Å
   O (0.269, 0.000, 0.292): 3 Co at 1.88–1.90 Å, 2 Li at 2.10 Å
   O (0.769, 0.000, 0.288): 1 Mn at 1.88 Å, 2 Co at 1.91 Å, 2 Li at 2.08 Å

B) R-3m, 126.5 Å³ per formula unit, relative energy 0.8 kJ/mol; a = 5.640 Å, c = 13.777 Å
   Li (0.000, 0.000, 0.875): 4 O at 1.90–1.91 Å
   Mn (0.000, 0.000, 0.500): 6 O at 1.90 Å
   Co (0.167, 0.833, 0.333): 6 O at 1.89 Å
   O (0.700, 0.850, 0.587): 1 Mn at 1.90 Å, 2 Co at 1.90 Å, 1 Li at 1.90 Å
   O (0.000, 0.000, 0.264): 3 Co at 1.89 Å, 1 Li at 1.91 Å

C) C2/m, 128.5 Å³ per formula unit, relative energy 84.1 kJ/mol; a = 9.651 Å, b = 5.597 Å, c = 5.757 Å, β = 124.3 °
   Li (0.000, 0.500, 0.500): 6 O at 2.11 Å
   Li (0.500, 0.500, 0.500): 6 O at 2.11 Å
   Mn (0.000, 0.000, 0.000): 6 O at 1.90 Å
   Co (0.500, 0.000, 0.000): 6 O at 1.89–1.92 Å
   Co (0.250, 0.250, 0.000): 6 O at 1.87–1.89 Å
   O (0.736, 0.000, 0.201): 3 Co at 1.87–1.89 Å, 1 Li at 2.12 Å
   O (0.262, 0.500, 0.793): 2 Co at 1.89 Å, 1 Mn at 1.90 Å, 1 Li at 2.11 Å
   O (0.013, 0.249, 0.787): 2 Co at 1.89–1.92 Å, 1 Mn at 1.91 Å, 2 Li at 2.11 Å

D) P6_3mc, 122.0 Å³ per formula unit, relative energy 71.9 kJ/mol; a = 5.592 Å, c = 9.008 Å
   Li (0.333, 0.667, 0.896): 4 O at 1.87–1.90 Å
   Li (0.000, 0.000, 0.997): 4 O at 1.72–1.85 Å
   Mn (0.333, 0.667, 0.487): 6 O at 1.91–1.94 Å
   Co (0.170, 0.830, 0.213): 6 O at 1.85–1.93 Å
   O (0.166, 0.834, 0.599): 1 Li at 1.85 Å, 1 Mn at 1.91 Å, 2 Co at 1.93 Å
   O (0.039, 0.520, 0.341): 1 Li at 1.87 Å, 2 Co at 1.89 Å, 1 Mn at 1.94 Å
   O (0.333, 0.667, 0.107): 3 Co at 1.85 Å, 1 Li at 1.90 Å
   O (0.000, 0.000, 0.307): 1 Li at 1.72 Å, 3 Co at 1.85 Å

E) P4_132, 126.5 Å³ per formula unit, relative energy 0.0 kJ/mol; a = 7.968 Å
   Li (0.248, 0.248, 0.248): 4 O at 1.90 Å
   Mn (0.625, 0.125, 0.375): 6 O at 1.90 Å
   Co (0.875, 0.375, 0.375): 6 O at 1.88–1.90 Å
   O (0.638, 0.363, 0.363): 2 Co at 1.90 Å, 1 Mn at 1.90 Å, 1 Li at 1.90 Å
   O (0.140, 0.860, 0.360): 3 Co at 1.88 Å, 1 Li at 1.90 Å

F) P4_332, 126.5 Å³ per formula unit, relative energy 0.0 kJ/mol; a = 7.968 Å
   Li (0.998, 0.998, 0.998): 4 O at 1.90 Å
   Mn (0.125, 0.875, 0.375): 6 O at 1.90 Å
   Co (0.125, 0.125, 0.625): 6 O at 1.88–1.90 Å
   O (0.113, 0.113, 0.388): 2 Co at 1.90 Å, 1 Mn at 1.90 Å, 1 Li at 1.90 Å
   O (0.110, 0.610, 0.890): 3 Co at 1.88 Å, 1 Li at 1.90 Å


Polymorphs of Li2Co3NbO8 (±2 kcal/mol)

A) P4_332, 132.8 Å³ per formula unit, energy above the lowest 2.0 kcal/mol; a = 8.098 Å
   Li (0.992, 0.992, 0.992): 4 O at 1.87–1.93 Å
   Nb (0.125, 0.875, 0.375): 6 O at 1.99 Å
   Co (0.123, 0.127, 0.625): 6 O at 1.89–1.95 Å
   O (0.113, 0.120, 0.387): 2 Co at 1.93–1.95 Å, 1 Li at 1.93 Å, 1 Nb at 1.99 Å
   O (0.109, 0.609, 0.891): 1 Li at 1.87 Å, 3 Co at 1.89 Å

B) R-3m, 133.3 Å³ per formula unit, energy above the lowest 6.3 kcal/mol; a = 5.736 Å, c = 14.028 Å
   Li (0.667, 0.333, 0.457): 4 O at 1.90–1.98 Å
   Nb (0.667, 0.333, 0.833): 6 O at 1.98 Å
   Co (0.833, 0.667, 0.667): 6 O at 1.91–1.93 Å
   O (0.975, 0.488, 0.744): 1 Li at 1.90 Å, 2 Co at 1.93 Å, 1 Nb at 1.98 Å
   O (0.667, 0.333, 0.068): 3 Co at 1.91 Å, 1 Li at 1.98 Å

C) P6_3mc, 129.5 Å³ per formula unit, energy above the lowest 0.0 kcal/mol; a = 5.684 Å, c = 9.260 Å
   Li (0.667, 0.333, 0.398): 4 O at 1.91–1.98 Å
   Li (0.000, 0.000, 0.496): 4 O at 1.73–1.87 Å
   Nb (0.667, 0.333, 0.995): 6 O at 1.92–2.08 Å
   Co (0.830, 0.661, 0.716): 6 O at 1.88–1.97 Å
   O (0.836, 0.671, 0.098): 1 Li at 1.87 Å, 1 Nb at 1.92 Å, 2 Co at 1.97 Å
   O (0.518, 0.482, 0.835): 2 Co at 1.90 Å, 1 Li at 1.91 Å, 1 Nb at 2.08 Å
   O (0.667, 0.333, 0.612): 3 Co at 1.88 Å, 1 Li at 1.98 Å
   O (0.000, 0.000, 0.809): 1 Li at 1.73 Å, 3 Co at 1.88 Å


Polymorphs of Li2Co3NiO8 (±7 meV/atom)

a) P4_332, 125.1 Å³ per formula unit, relative energy 0 meV/atom; a = 7.938 Å
   Li (0.500, 0.500, 0.500): 4 O at 1.90 Å
   Co (0.625, 0.625, 0.125): 6 O at 1.88 Å
   Ni (0.625, 0.375, 0.875): 6 O at 1.88 Å
   O (0.612, 0.611, 0.888): 1 Ni at 1.88 Å, 2 Co at 1.89 Å, 1 Li at 1.90 Å
   O (0.612, 0.112, 0.388): 3 Co at 1.88 Å, 1 Li at 1.90 Å

b) P6_3mc, 121.1 Å³ per formula unit, relative energy 80 meV/atom; a = 5.573 Å, c = 9.003 Å
   Li (0.333, 0.667, 0.899): 4 O at 1.87 Å
   Li (0.000, 0.000, 0.997): 4 O at 1.70–1.84 Å
   Co (0.170, 0.830, 0.213): 6 O at 1.84–1.90 Å
   Ni (0.333, 0.667, 0.484): 6 O at 1.92–1.94 Å
   O (0.164, 0.836, 0.600): 1 Li at 1.84 Å, 2 Co at 1.90 Å, 1 Ni at 1.94 Å
   O (0.040, 0.520, 0.340): 1 Li at 1.88 Å, 2 Co at 1.89 Å, 1 Ni at 1.92 Å
   O (0.333, 0.667, 0.106): 3 Co at 1.84 Å, 1 Li at 1.87 Å
   O (0.000, 0.000, 0.308): 1 Li at 1.70 Å, 3 Co at 1.86 Å

c) R3m, 126.7 Å³ per formula unit, relative energy 119 meV/atom; a = 5.622 Å, c = 13.887 Å
   Li (0.000, 0.000, 0.122): 4 O at 1.89–1.95 Å
   Li (0.333, 0.667, 0.165): 6 O at 1.99 Å
   Co (0.497, 0.994, 0.002): 6 O at 1.82–1.94 Å
   Ni (0.667, 0.333, 0.214): 4 O at 1.86–1.93 Å
   O (0.000, 0.000, 0.263): 3 Co at 1.88 Å, 1 Li at 1.95 Å
   O (0.179, 0.821, 0.070): 2 Co at 1.82 Å, 2 Li at 1.89–2.00 Å
   O (0.488, 0.975, 0.259): 1 Ni at 1.86 Å, 2 Co at 1.90 Å, 1 Li at 1.99 Å
   O (0.667, 0.333, 0.075): 1 Ni at 1.93 Å, 3 Co at 1.94 Å

d) R-3m, 125.1 Å³ per formula unit, relative energy 0 meV/atom; a = 5.610 Å, c = 13.765 Å
   Li (0.333, 0.667, 0.794): 4 O at 1.88–1.91 Å
   Co (0.500, 0.500, 0.000): 6 O at 1.88 Å
   Ni (0.667, 0.333, 0.833): 6 O at 1.88 Å
   O (0.518, 0.036, 0.746): 1 Ni at 1.88 Å, 2 Co at 1.89 Å, 1 Li at 1.91 Å
   O (0.000, 0.000, 0.736): 3 Co at 1.88 Å, 1 Li at 1.88 Å